## Crystal structures (calculated, from a machine-learned potential, ±0.7 kcal/mol per atom)

### Li7CoMn4O12
Space group Cm (No. 8), 48 atoms in the conventional cell
Cell: a = 14.886 Å, b = 2.813 Å, c = 10.161 Å, β = 107.97 °
Li ×2 at 0.9999 0.5000 0.2496; neighbours 6 O at 2.08–2.25 Å
Li ×2 at 0.9938 0.5000 0.7527; neighbours 6 O at 1.97–2.21 Å
Li ×2 at 0.6712 0.5000 0.4254; neighbours 6 O at 2.01–2.33 Å
Li ×2 at 0.6636 0.5000 0.9044; neighbours 6 O at 1.95–2.16 Å
Li ×2 at 0.8199 0.0000 0.0498; neighbours 5 O at 2.00–2.09 Å
Li ×2 at 0.8436 0.0000 0.6046; neighbours 6 O at 2.04–2.28 Å
Li ×2 at 0.8292 0.5000 0.8296; neighbours 6 O at 2.01–2.14 Å
Mn ×2 at 0.9896 0.0000 0.9855; neighbours 6 O at 1.77–2.13 Å, 2 Mn at 2.81 Å
Mn ×2 at 0.6721 0.0000 0.6720; neighbours 6 O at 1.79–2.02 Å, 2 Mn at 2.81 Å
Mn ×2 at 0.6657 0.0000 0.1601; neighbours 6 O at 1.93–2.20 Å, 2 Mn at 2.81 Å
Mn ×2 at 0.8398 0.5000 0.3452; neighbours 6 O at 1.92–2.29 Å, 2 Mn at 2.81 Å
Co ×2 at 0.5059 0.5000 0.5100; neighbours 6 O at 1.90–1.95 Å
O ×2 at 0.9214 0.5000 0.0385; neighbours 2 Mn at 1.91 Å, 4 Li at 2.09–2.14 Å
O ×2 at 0.9316 0.5000 0.5512; neighbours 2 Co at 1.91 Å, 3 Li at 1.97–2.10 Å, 1 Mn at 2.12 Å
O ×2 at 0.5849 0.5000 0.1911; neighbours 3 Mn at 1.94–2.13 Å, 3 Li at 2.10–2.33 Å
O ×2 at 0.5892 0.5000 0.6944; neighbours 1 Co at 1.90 Å, 2 Mn at 1.93 Å, 3 Li at 2.08–2.21 Å
O ×2 at 0.7369 0.0000 0.8529; neighbours 1 Mn at 1.79 Å, 5 Li at 1.95–2.03 Å
O ×2 at 0.7599 0.0000 0.3748; neighbours 3 Mn at 1.92–2.20 Å, 3 Li at 2.10–2.28 Å
O ×2 at 0.5843 0.0000 0.4759; neighbours 2 Co at 1.93 Å, 1 Mn at 2.02 Å, 3 Li at 2.08–2.25 Å
O ×2 at 0.5686 0.0000 0.9542; neighbours 3 Mn at 1.92–2.14 Å, 3 Li at 2.01–2.16 Å
O ×2 at 0.7435 0.5000 0.6281; neighbours 2 Mn at 1.90 Å, 4 Li at 2.01–2.12 Å
O ×2 at 0.7424 0.5000 0.1218; neighbours 3 Mn at 1.93–2.29 Å, 3 Li at 2.09–2.16 Å
O ×2 at 0.9224 0.0000 0.3193; neighbours 2 Mn at 1.94 Å, 1 Co at 1.95 Å, 2 Li at 2.08 Å
O ×2 at 0.9202 0.0000 0.8090; neighbours 1 Mn at 1.77 Å, 5 Li at 1.97–2.04 Å
Volume 202.4 Å³ per formula unit, formation energy −1160 kcal/mol

### Li9Co5Mn2O16
Space group P1 (No. 1), 32 atoms in the conventional cell
Cell: a = 4.857 Å, b = 5.692 Å, c = 9.829 Å, α = 89.03 °, β = 80.57 °, γ = 73.30 °
Li ×1 at 0.0034 0.4992 0.9986; neighbours 6 O at 2.00–2.09 Å
Li ×1 at 0.9981 0.7463 0.7359; neighbours 6 O at 1.90–2.19 Å
Li ×1 at 0.4878 0.3839 0.1446; neighbours 6 O at 1.93–2.28 Å
Li ×1 at 0.5037 0.6192 0.8630; neighbours 6 O at 1.99–2.17 Å
Li ×1 at 0.9818 0.2657 0.2696; neighbours 6 O at 1.92–2.30 Å
Li ×1 at 0.5058 0.1322 0.3864; neighbours 6 O at 1.99–2.20 Å
Li ×1 at 0.0056 0.9920 0.4969; neighbours 6 O at 1.97–2.17 Å
Li ×1 at 0.5011 0.8637 0.6058; neighbours 6 O at 1.97–2.28 Å
Li ×1 at 0.4983 0.6198 0.3832; neighbours 6 O at 1.95–2.12 Å
Mn ×1 at 0.9999 0.0033 0.9975; neighbours 6 O at 1.89–1.93 Å
Mn ×1 at 0.4983 0.8707 0.1321; neighbours 6 O at 1.81–2.01 Å
Co ×1 at 0.0022 0.2491 0.7478; neighbours 6 O at 1.89–1.95 Å
Co ×1 at 0.0013 0.5010 0.4984; neighbours 6 O at 1.90–1.95 Å
Co ×1 at 0.9986 0.7496 0.2524; neighbours 6 O at 1.86–2.00 Å
Co ×1 at 0.5016 0.1251 0.8733; neighbours 6 O at 1.88–1.94 Å
Co ×1 at 0.5016 0.3749 0.6233; neighbours 6 O at 1.88–1.96 Å
O ×1 at 0.2454 0.7119 0.0656; neighbours 2 Mn at 1.92 Å, 1 Co at 2.00 Å, 3 Li at 2.09–2.16 Å
O ×1 at 0.2414 0.9578 0.8228; neighbours 1 Mn at 1.89 Å, 2 Co at 1.91–1.94 Å, 3 Li at 2.05–2.28 Å
O ×1 at 0.7466 0.5888 0.1827; neighbours 1 Mn at 1.83 Å, 1 Co at 1.94 Å, 4 Li at 2.00–2.12 Å
O ×1 at 0.7469 0.8343 0.9446; neighbours 2 Mn at 1.90–2.01 Å, 1 Co at 1.94 Å, 3 Li at 2.07–2.19 Å
O ×1 at 0.2216 0.4580 0.3170; neighbours 2 Co at 1.87–1.90 Å, 4 Li at 1.92–2.15 Å
O ×1 at 0.7513 0.3196 0.4518; neighbours 2 Co at 1.88–1.92 Å, 4 Li at 1.93–2.01 Å
O ×1 at 0.2415 0.2090 0.5727; neighbours 3 Co at 1.89–1.94 Å, 3 Li at 2.03–2.13 Å
O ×1 at 0.7402 0.0844 0.6993; neighbours 3 Co at 1.88–1.94 Å, 3 Li at 2.04–2.24 Å
O ×1 at 0.7608 0.2890 0.9298; neighbours 1 Mn at 1.89 Å, 2 Co at 1.92–1.95 Å, 3 Li at 2.09–2.28 Å
O ×1 at 0.7625 0.5358 0.6805; neighbours 3 Co at 1.89–1.95 Å, 3 Li at 1.99–2.13 Å
O ×1 at 0.2552 0.1662 0.0529; neighbours 2 Mn at 1.90–1.99 Å, 1 Co at 1.94 Å, 3 Li at 2.05–2.30 Å
O ×1 at 0.2611 0.4105 0.8065; neighbours 3 Co at 1.89–1.96 Å, 3 Li at 2.04–2.15 Å
O ×1 at 0.7528 0.0477 0.1761; neighbours 2 Mn at 1.91–1.93 Å, 1 Co at 1.99 Å, 3 Li at 2.03–2.20 Å
O ×1 at 0.2531 0.9302 0.2957; neighbours 1 Mn at 1.81 Å, 1 Co at 1.92 Å, 4 Li at 2.02–2.20 Å
O ×1 at 0.7790 0.7964 0.4290; neighbours 2 Co at 1.86–1.90 Å, 4 Li at 1.97–2.07 Å
O ×1 at 0.2518 0.6644 0.5642; neighbours 2 Co at 1.89–1.92 Å, 4 Li at 1.90–2.07 Å
Volume 256.6 Å³ per formula unit, formation energy −1392 kcal/mol


## Crystal structure (±0.03 eV/atom)

### Li4Co3MnO8
Space group P-1 (No. 2), 16 atoms in the conventional cell
Cell: a = 2.838 Å, b = 4.940 Å, c = 9.775 Å, α = 99.38 °, β = 91.24 °, γ = 105.25 °
Li ×2 at 0.7582 0.4935 0.8720
Li ×2 at 0.7401 0.4972 0.3754
Mn ×1 at 0.5000 0.0000 0.0000
Co ×2 at 0.0186 0.0026 0.7472
Co ×1 at 0.5000 0.0000 0.5000
O ×2 at 0.4184 0.7801 0.8092
O ×2 at 0.8397 0.7637 0.0704
O ×2 at 0.3866 0.7830 0.3168
O ×2 at 0.9035 0.7836 0.5639
Volume 130.2 Å³ per formula unit, formation energy -1.857 eV/atom